## Relaxed crystal structures (computed, from a machine-learned potential, ±0.05 eV per atom)

Rb2HgTe
Space group Fm-3m (No. 225), 16 atoms in the conventional cell
Cell: a = 8.485 Å
Rb ×8 at 0.7500 0.7500 0.7500
Hg ×4 at 0.0000 0.0000 0.5000
Te ×4 at 0.5000 0.0000 0.5000
Volume 152.7 Å³ per formula unit, formation energy −3.43 eV per formula unit

RhHg3
Space group I4/mmm (No. 139), 8 atoms in the conventional cell
Cell: a = 4.059 Å, c = 8.824 Å
Hg ×4 at 0.5000 0.0000 0.7500
Hg ×2 at 0.5000 0.5000 0.0000
Rh ×2 at 0.5000 0.5000 0.5000
Volume 72.7 Å³ per formula unit, formation energy 0.06 eV per formula unit

Y2RuHg
Space group Imm2 (No. 44), 8 atoms in the conventional cell
Cell: a = 3.485 Å, b = 8.315 Å, c = 6.484 Å
Y ×4 at 0.0000 0.7975 0.8358
Hg ×2 at 0.5000 0.5000 0.7389
Ru ×2 at 0.0000 0.5000 0.0926
Volume 94.0 Å³ per formula unit, formation energy −0.92 eV per formula unit

HgS
Space group P3_221 (No. 154), 6 atoms in the conventional cell
Cell: a = 4.136 Å, c = 9.454 Å
Hg ×3 at 0.2799 0.0000 0.1667
S ×3 at 0.5061 0.0000 0.6667
Volume 46.7 Å³ per formula unit, formation energy −0.50 eV per formula unit

HgS
Space group P3_121 (No. 152), 6 atoms in the conventional cell
Cell: a = 4.137 Å, c = 9.455 Å
Hg ×3 at 0.0000 0.2802 0.6667
S ×3 at 0.0000 0.5057 0.1667
Volume 46.7 Å³ per formula unit, formation energy −0.50 eV per formula unit

HgS4
Space group P-1 (No. 2), 20 atoms in the conventional cell
Cell: a = 6.391 Å, b = 7.360 Å, c = 10.243 Å, α = 90.21 °, β = 95.47 °, γ = 90.01 °
Hg ×2 at 0.2504 0.8372 0.7500
Hg ×2 at 0.2493 0.8372 0.2486
S ×2 at 0.4736 0.1645 0.3902
S ×2 at 0.9743 0.8349 0.8902
S ×2 at 0.0263 0.1644 0.6109
S ×2 at 0.5258 0.8348 0.1088
S ×2 at 0.2978 0.3964 0.8492
S ×2 at 0.7960 0.6046 0.3471
S ×2 at 0.2031 0.3960 0.1527
S ×2 at 0.7033 0.6043 0.6510
Volume 119.9 Å³ per formula unit, formation energy −0.15 eV per formula unit

HgSb4S8
Space group C2/c (No. 15), 104 atoms in the conventional cell
Cell: a = 21.307 Å, b = 3.991 Å, c = 29.987 Å, β = 104.17 °
Hg ×4 at 0.0000 0.5000 0.5000
Hg ×4 at 0.0000 0.0030 0.7500
Sb ×8 at 0.5752 0.4300 0.6198
Sb ×8 at 0.7131 0.4334 0.5425
Sb ×8 at 0.9250 0.4274 0.6299
Sb ×8 at 0.7861 0.3956 0.7080
S ×8 at 0.5941 1.0000 0.5599
S ×8 at 0.6808 0.4659 0.7281
S ×8 at 0.0391 0.4878 0.6725
S ×8 at 0.7216 0.9763 0.6487
S ×8 at 0.9065 0.9941 0.6897
S ×8 at 0.8184 0.4874 0.5219
S ×8 at 0.9613 0.9884 0.5771
S ×8 at 0.7783 0.0152 0.6013
Volume 309.1 Å³ per formula unit, formation energy −3.66 eV per formula unit

Hg4SiS6
Space group Cc (No. 9), 44 atoms in the conventional cell
Cell: a = 12.264 Å, b = 7.080 Å, c = 12.224 Å, β = 109.69 °
Si ×4 at 0.9048 0.7643 0.6038
Hg ×4 at 0.9716 0.3022 0.6922
Hg ×4 at 0.3437 0.4410 0.8482
Hg ×4 at 0.6549 0.8830 0.0417
Hg ×4 at 0.1755 0.9038 0.8576
S ×4 at 0.7841 0.7601 0.2333
S ×4 at 0.9789 0.0047 0.5553
S ×4 at 0.7229 0.2441 0.0568
S ×4 at 0.9776 0.7237 0.7863
S ×4 at 0.1620 0.2552 0.8523
S ×4 at 0.9485 0.5231 0.5217
Volume 249.8 Å³ per formula unit, formation energy −4.41 eV per formula unit